## Crystal structures (calculated, machine-learned potential, ±0.05 eV per atom)

### K2MgMo2H4O10
Space group P-1 (No. 2), 19 atoms in the conventional cell
Cell: a = 5.170 Å, b = 6.326 Å, c = 7.573 Å, α = 96.79 °, β = 109.22 °, γ = 96.03 °
K ×2 at 0.9494 0.5400 0.7127
Mg ×1 at 0.0000 0.0000 0.0000
Mo ×2 at 0.4683 0.1161 0.7129
H ×2 at 0.0940 0.9407 0.3783
H ×2 at 0.5426 0.7471 0.8386
O ×2 at 0.7664 0.2472 0.9076
O ×2 at 0.7341 0.1035 0.5456
O ×2 at 0.6639 0.8317 0.7923
O ×2 at 0.2102 0.0224 0.8044
O ×2 at 0.3381 0.3329 0.6151
Volume 229.5 Å³ per formula unit, formation energy -36.38 eV per formula unit

### K2MgH8N4
Space group P2_1/c (No. 14), 60 atoms in the conventional cell
Cell: a = 7.285 Å, b = 6.926 Å, c = 13.326 Å, β = 104.09 °
K ×4 at 0.0890 0.1515 0.8962
K ×4 at 0.4127 0.6311 0.6067
Mg ×4 at 0.2948 0.7040 0.8476
H ×4 at 0.9756 0.7491 0.9021
H ×4 at 0.1150 0.6182 0.9862
H ×4 at 0.0964 0.4052 0.7464
H ×4 at 0.1477 0.9929 0.7047
H ×4 at 0.3081 0.3424 0.7520
H ×4 at 0.3685 0.9784 0.7145
H ×4 at 0.3351 0.2226 0.6007
H ×4 at 0.6024 0.6081 0.9891
N ×4 at 0.1122 0.7432 0.9450
N ×4 at 0.2291 0.4607 0.7581
N ×4 at 0.2688 0.9437 0.7534
N ×4 at 0.5672 0.7263 0.9427
Volume 163.0 Å³ per formula unit, formation energy -7.19 eV per formula unit

### K3Na7Mg2H12N2S6O36
Space group R3 (No. 146), 204 atoms in the conventional cell
Cell: a = 10.824 Å, c = 24.083 Å
K ×9 at 0.3352 0.1674 0.6663
Na ×9 at 0.8216 0.6438 0.9092
Na ×9 at 0.5147 0.0280 0.7580
Na ×3 at 0.6667 0.3333 0.2065
Mg ×3 at 0.6667 0.3333 0.3305
Mg ×3 at 0.6667 0.3333 0.4536
H ×9 at 0.9540 0.7701 0.8077
H ×9 at 0.3667 0.8735 0.8575
H ×9 at 0.8129 0.7696 0.8078
H ×9 at 0.5079 0.8736 0.8573
S ×9 at 0.8417 0.6818 0.0591
S ×9 at 0.4976 0.9957 0.6082
N ×3 at 0.6667 0.3333 0.9058
N ×3 at 0.6667 0.3333 0.7644
O ×9 at 0.8131 0.6258 0.0027
O ×9 at 0.5312 0.0615 0.6634
O ×9 at 0.9240 0.8420 0.0578
O ×9 at 0.4176 0.8380 0.6133
O ×9 at 0.2646 0.3036 0.7551
O ×9 at 0.0740 0.3723 0.9109
O ×9 at 0.0412 0.3072 0.7551
O ×9 at 0.2970 0.3704 0.9106
O ×9 at 0.8002 0.4001 0.9056
O ×9 at 0.5332 0.2663 0.7646
O ×9 at 0.8925 0.1103 0.8324
O ×9 at 0.4261 0.5730 0.8328
Volume 814.4 Å³ per formula unit, formation energy -117.14 eV per formula unit


## Polymorphs of KFeH5S2O10 (±12 kJ/mol)

a) P1, 229.4 Å³ per formula unit, relative energy 715.9 kJ/mol; a = 5.315 Å, b = 5.880 Å, c = 8.046 Å, α = 74.8 °, β = 71.4 °, γ = 89.0 °
   K: 10 O at 2.66–3.50 Å
   Fe: 5 O at 1.83–2.41 Å
   H: 1 O at 0.97–1.00 Å
   S: 3 O at 1.46–1.86 Å
   O: 0 to 2 H at 0.97–1.00 Å, 0 to 1 Fe at 1.83–2.41 Å, 0 to 2 K at 2.66–3.50 Å, 0 to 1 S at 1.46–1.86 Å, 0 to 1 O at 1.44 Å

b) P1, 205.0 Å³ per formula unit, relative energy 0.0 kJ/mol; a = 4.550 Å, b = 5.805 Å, c = 8.173 Å, α = 103.0 °, β = 99.5 °, γ = 96.2 °
   K: 10 O at 2.66–3.32 Å
   Fe: 6 O at 2.07–2.13 Å
   H: 1 O at 0.97–1.03 Å
   S: 4 O at 1.44–1.55 Å
   O: 0 to 2 H at 0.97–1.03 Å, 0 to 1 Fe at 2.07–2.13 Å, 0 to 2 K at 2.66–3.32 Å, 0 to 1 S at 1.44–1.55 Å


## Crystal structure (±5 kJ/mol per atom)

K4LiH3S4O16
Space group P4_1 (No. 76), 112 atoms in the conventional cell
Cell: a = 7.344 Å, c = 28.407 Å
K ×4 at 0.4539 0.5275 0.9938; neighbours 8 O at 2.67–3.10 Å
K ×4 at 0.9079 0.4062 0.8894; neighbours 9 O at 2.77–3.18 Å
K ×4 at 0.9461 0.8385 0.0068; neighbours 10 O at 2.68–3.53 Å
K ×4 at 0.5630 0.9216 0.8779; neighbours 9 O at 2.70–3.45 Å
Li ×4 at 0.2357 0.1661 0.9412; neighbours 4 O at 1.88–1.94 Å
H ×4 at 0.7912 0.1980 0.0504; neighbours 1 O at 0.99 Å
H ×4 at 0.2803 0.6166 0.8386; neighbours 1 O at 1.00 Å
H ×4 at 0.2956 0.9826 0.0565; neighbours 1 O at 1.04 Å
S ×4 at 0.9629 0.3714 0.0096; neighbours 4 O at 1.45–1.55 Å
S ×4 at 0.5093 0.9945 0.0061; neighbours 4 O at 1.44–1.56 Å
S ×4 at 0.0386 0.8765 0.8816; neighbours 4 O at 1.46–1.51 Å
S ×4 at 0.4515 0.4321 0.8765; neighbours 4 O at 1.44–1.56 Å
O ×4 at 0.0264 0.2262 0.9783; neighbours 1 S at 1.46 Å, 1 Li at 1.92 Å, 2 K at 2.98–3.02 Å
O ×4 at 0.8976 0.2780 0.0557; neighbours 1 H at 0.99 Å, 1 S at 1.55 Å, 2 K at 3.22–3.53 Å
O ×4 at 0.8117 0.4689 0.9889; neighbours 1 S at 1.45 Å, 3 K at 2.67–2.95 Å
O ×4 at 0.1070 0.4913 0.0257; neighbours 1 S at 1.45 Å, 3 K at 2.72–2.96 Å
O ×4 at 0.4441 0.1585 0.9830; neighbours 1 S at 1.45 Å, 1 Li at 1.94 Å, 1 K at 2.73 Å
O ×4 at 0.6349 0.0339 0.0446; neighbours 1 S at 1.46 Å, 2 K at 2.86–2.90 Å
O ×4 at 0.3406 0.8999 0.0291; neighbours 1 H at 1.04 Å, 1 S at 1.56 Å, 2 K at 3.00–3.03 Å
O ×4 at 0.5815 0.8617 0.9738; neighbours 1 S at 1.44 Å, 3 K at 2.69–2.84 Å
O ×4 at 0.1976 0.9526 0.9062; neighbours 1 S at 1.47 Å, 1 Li at 1.88 Å, 2 K at 2.81–3.50 Å
O ×4 at 0.9298 0.0176 0.8583; neighbours 1 S at 1.47 Å, 3 K at 2.84–2.99 Å
O ×4 at 0.1092 0.7482 0.8442; neighbours 1 S at 1.51 Å, 1 K at 3.18 Å
O ×4 at 0.9263 0.7706 0.9141; neighbours 1 S at 1.46 Å, 3 K at 2.68–3.07 Å
O ×4 at 0.2895 0.3706 0.9018; neighbours 1 S at 1.46 Å, 1 Li at 1.92 Å, 2 K at 2.84–3.10 Å
O ×4 at 0.3808 0.5288 0.8310; neighbours 1 H at 1.00 Å, 1 S at 1.56 Å, 2 K at 2.70–3.45 Å
O ×4 at 0.5513 0.5677 0.9031; neighbours 1 S at 1.45 Å, 3 K at 2.69–2.90 Å
O ×4 at 0.5672 0.2876 0.8595; neighbours 1 S at 1.44 Å, 2 K at 2.74–2.78 Å
Volume 383.0 Å³ per formula unit, formation energy -4989 kJ/mol


## Polymorphs of KH3PO4F (±1.5 kcal/mol)

1) P2_1/c, 111.1 Å³ per formula unit, relative energy 0.0 kcal/mol; a = 6.378 Å, b = 7.521 Å, c = 9.456 Å, β = 101.5 °
   K: 3 F at 2.64–3.38 Å, 8 O at 2.74–3.55 Å
   P: 4 O at 1.50–1.58 Å
   H: 0 to 1 F at 1.00 Å, 0 to 1 O at 0.99 Å
   O: 0 to 1 H at 0.99 Å, 1 P at 1.50–1.58 Å, 1 to 3 K at 2.74–3.55 Å
   F: 1 H at 1.00 Å, 3 K at 2.64–3.38 Å

2) P2_1/c, 115.9 Å³ per formula unit, relative energy 0.1 kcal/mol; a = 6.101 Å, b = 12.061 Å, c = 7.013 Å, β = 116.0 °
   K: 2 F at 2.62–2.68 Å, 7 O at 2.83–3.18 Å
   P: 4 O at 1.50–1.58 Å
   H: 0 to 1 F at 0.99 Å, 0 to 1 O at 1.00 Å
   O: 1 P at 1.50–1.58 Å, 1 to 2 K at 2.83–3.18 Å, 0 to 1 H at 1.00 Å
   F: 1 H at 0.99 Å, 2 K at 2.62–2.68 Å


## Crystal structures (±0.05 eV per atom)

### KH3PNO3
Space group P2_1/c (No. 14), 72 atoms in the conventional cell
Cell: a = 6.737 Å, b = 10.247 Å, c = 13.413 Å, β = 116.12 °
K ×4 at 0.3135 0.8227 0.2874
K ×4 at 0.8173 0.8414 0.5666
P ×4 at 0.2494 0.0286 0.8161
P ×4 at 0.7052 0.1242 0.9790
H ×4 at 0.9310 0.9583 0.0757
H ×4 at 0.5912 0.9579 0.8529
H ×4 at 0.6070 0.1166 0.4443
H ×4 at 0.6711 0.0481 0.3604
H ×4 at 0.1295 0.1876 0.0812
H ×4 at 0.2235 0.2522 0.1963
N ×4 at 0.8187 0.0193 0.0838
N ×4 at 0.5245 0.0404 0.8689
O ×4 at 0.1403 0.1593 0.7812
O ×4 at 0.1926 0.9261 0.7279
O ×4 at 0.5848 0.2291 0.0072
O ×4 at 0.8890 0.1630 0.9497
O ×4 at 0.6012 0.0321 0.4096
O ×4 at 0.2692 0.2102 0.1439
Volume 103.9 Å³ per formula unit, formation energy -13.76 eV per formula unit

### KHPNO2
Space group R-3 (No. 148), 108 atoms in the conventional cell
Cell: a = 12.552 Å, c = 10.132 Å
K ×18 at 0.7044 0.1074 0.4234
P ×18 at 0.1249 0.1475 0.6982
H ×18 at 0.8300 0.9718 0.4299
N ×18 at 0.8665 0.9792 0.3376
O ×18 at 0.2056 0.2444 0.6007
O ×18 at 0.8251 0.9713 0.8419
Volume 76.8 Å³ per formula unit, formation energy -10.37 eV per formula unit

### KRhH6N6O8
Space group P2_12_12_1 (No. 19), 88 atoms in the conventional cell
Cell: a = 6.653 Å, b = 11.284 Å, c = 12.872 Å
K ×4 at 0.6828 0.6367 0.0238
H ×4 at 0.0739 0.3896 0.2867
H ×4 at 0.1466 0.4362 0.1717
H ×4 at 0.9459 0.4944 0.2267
H ×4 at 0.4180 0.7922 0.3672
H ×4 at 0.5960 0.6903 0.3611
H ×4 at 0.4490 0.6977 0.4631
Rh ×4 at 0.2686 0.5855 0.3118
N ×4 at 0.2214 0.7012 0.1928
N ×4 at 0.3265 0.4684 0.4298
N ×4 at 0.0287 0.6501 0.3897
N ×4 at 0.5078 0.5262 0.2274
N ×4 at 0.0868 0.4626 0.2405
N ×4 at 0.4522 0.7065 0.3843
O ×4 at 0.9104 0.5843 0.4350
O ×4 at 0.0026 0.7590 0.3902
O ×4 at 0.2240 0.3775 0.4393
O ×4 at 0.0519 0.7170 0.1567
O ×4 at 0.4795 0.4594 0.1525
O ×4 at 0.4665 0.4883 0.4901
O ×4 at 0.3670 0.7558 0.1557
O ×4 at 0.6785 0.5650 0.2442
Volume 241.6 Å³ per formula unit, formation energy -11.68 eV per formula unit


## Polymorphs of KH2PO4 (±7 meV/atom)

A) I-4, 101.8 Å³ per formula unit, energy above the lowest 39 meV/atom; a = 8.958 Å, c = 10.150 Å
   K: 8 O at 2.67–3.53 Å
   P: 4 O at 1.48–1.61 Å
   H: 1 O at 0.97 Å
   O: 0 to 2 P at 1.48–1.61 Å, 0 to 3 K at 2.67–3.53 Å, 0 to 2 H at 0.97 Å

B) Fdd2, 95.4 Å³ per formula unit, energy above the lowest 0 meV/atom; a = 10.483 Å, b = 10.561 Å, c = 6.897 Å
   K: 8 O at 2.76–2.92 Å
   P: 4 O at 1.50–1.58 Å
   H: 1 O at 1.01 Å
   O: 1 P at 1.50–1.58 Å, 2 K at 2.76–2.92 Å, 0 to 1 H at 1.01 Å

C) P2_1, 95.5 Å³ per formula unit, energy above the lowest 2 meV/atom; a = 7.052 Å, b = 14.597 Å, c = 7.428 Å, β = 92.2 °
   K: 9 to 10 O at 2.66–3.45 Å
   P: 4 O at 1.49–1.59 Å
   H: 1 O at 0.99–1.03 Å
   O: 0 to 1 H at 0.99–1.03 Å, 1 P at 1.49–1.59 Å, 2 to 3 K at 2.66–3.45 Å

D) P2_1, 96.1 Å³ per formula unit, energy above the lowest 9 meV/atom; a = 6.084 Å, b = 4.483 Å, c = 14.105 Å, β = 92.1 °
   K: 8 O at 2.63–3.30 Å
   P: 4 O at 1.50–1.58 Å
   H: 1 O at 1.01 Å
   O: 0 to 1 H at 1.01 Å, 1 P at 1.50–1.58 Å, 2 K at 2.63–3.30 Å

E) P2/c, 99.7 Å³ per formula unit, energy above the lowest 31 meV/atom; a = 7.414 Å, b = 7.248 Å, c = 10.287 Å, β = 133.8 °
   K: 8 to 10 O at 2.58–3.38 Å
   P: 4 O at 1.48–1.61 Å
   H: 1 O at 0.98–1.00 Å
   O: 1 P at 1.48–1.61 Å, 2 to 3 K at 2.58–3.38 Å, 0 to 1 H at 0.98–1.00 Å

F) Pc, 96.1 Å³ per formula unit, energy above the lowest 9 meV/atom; a = 6.072 Å, b = 4.486 Å, c = 14.126 Å, β = 92.2 °
   K: 8 O at 2.63–3.29 Å
   P: 4 O at 1.50–1.58 Å
   H: 1 O at 1.01 Å
   O: 0 to 1 H at 1.01 Å, 1 P at 1.50–1.58 Å, 2 K at 2.63–3.29 Å

G) P2_12_12_1, 108.8 Å³ per formula unit, energy above the lowest 34 meV/atom; a = 6.707 Å, b = 7.512 Å, c = 8.639 Å
   K: 7 O at 2.66–3.55 Å
   P: 4 O at 1.48–1.59 Å
   H: 1 O at 0.98–1.02 Å
   O: 0 to 1 H at 0.98–1.02 Å, 1 P at 1.48–1.59 Å, 1 to 2 K at 2.66–3.55 Å

H) P2_1, 97.1 Å³ per formula unit, energy above the lowest 9 meV/atom; a = 5.934 Å, b = 4.500 Å, c = 7.364 Å, β = 98.9 °
   K: 8 O at 2.75–3.03 Å
   P: 4 O at 1.50–1.58 Å
   H: 1 O at 1.01 Å
   O: 0 to 1 H at 1.01 Å, 1 P at 1.50–1.58 Å, 2 K at 2.75–3.03 Å